Crystal structures (computed, machine-learned potential, ±1.2 kcal/mol per atom)

SiO2
Space group C2/m (No. 12), 72 atoms in the conventional cell
Cell: a = 10.395 Å, b = 15.022 Å, c = 8.903 Å, β = 105.51 °
Si ×8 at 0.3521 0.2439 0.8948; neighbours 4 O at 1.59–1.61 Å
Si ×8 at 0.4029 0.6024 0.6889; neighbours 4 O at 1.60 Å
Si ×8 at 0.1957 0.8972 0.6690; neighbours 4 O at 1.59–1.62 Å
O ×8 at 0.4447 0.6297 0.2981; neighbours 2 Si at 1.61 Å
O ×4 at 0.7500 0.7500 0.0000; neighbours 2 Si at 1.59 Å
O ×4 at 0.5000 0.2245 0.0000; neighbours 2 Si at 1.60 Å
O ×4 at 0.1040 0.0000 0.2621; neighbours 2 Si at 1.61 Å
O ×8 at 0.3468 0.6625 0.8049; neighbours 2 Si at 1.60 Å
O ×8 at 0.3116 0.1641 0.7711; neighbours 2 Si at 1.59 Å
O ×4 at 0.7719 0.0000 0.2849; neighbours 2 Si at 1.61 Å
O ×8 at 0.1866 0.8830 0.4873; neighbours 2 Si at 1.61 Å
Volume 55.8 Å³ per formula unit, formation energy -218 kcal/mol

HoCo4Ni
Space group P-6m2 (No. 187), 6 atoms in the conventional cell
Cell: a = 4.871 Å, c = 3.981 Å
Ho ×1 at 0.0000 0.0000 0.5000; neighbours 15 Co at 2.81–3.15 Å, 3 Ni at 2.81 Å, 2 Ho at 3.98 Å
Co ×1 at 0.6667 0.3333 0.5000; neighbours 6 Co at 2.44 Å, 3 Ni at 2.81 Å, 3 Ho at 2.81 Å
Co ×3 at 0.0005 0.5002 0.0000; neighbours 6 Co at 2.43 Å, 2 Ni at 2.44 Å, 4 Ho at 3.15 Å
Ni ×1 at 0.3333 0.6667 0.5000; neighbours 9 Co at 2.44–2.81 Å, 3 Ho at 2.81 Å
Volume 81.8 Å³ per formula unit, formation energy -19 kcal/mol

PrMn2SiGe
Space group I4mm (No. 107), 10 atoms in the conventional cell
Cell: a = 4.006 Å, c = 10.722 Å
Pr ×2 at 0.5000 0.5000 0.5013; neighbours 4 Ge at 3.11 Å, 4 Si at 3.11 Å, 8 Mn at 3.31–3.38 Å, 4 Pr at 4.01 Å
Mn ×4 at 0.0000 0.5000 0.7471; neighbours 2 Si at 2.41 Å, 2 Ge at 2.47 Å, 4 Mn at 2.83 Å, 4 Pr at 3.31–3.38 Å
Si ×2 at 0.0000 0.0000 0.6219; neighbours 4 Mn at 2.41 Å, 1 Ge at 2.57 Å, 4 Pr at 3.11 Å
Ge ×2 at 0.5000 0.5000 0.8826; neighbours 4 Mn at 2.47 Å, 1 Si at 2.57 Å, 4 Pr at 3.11 Å
Volume 86.1 Å³ per formula unit, formation energy -71 kcal/mol

LiFeF3
Space group Pmma (No. 51), 10 atoms in the conventional cell
Cell: a = 7.251 Å, b = 3.163 Å, c = 4.789 Å
Li ×2 at 0.7500 0.5000 0.0296; neighbours 4 F at 1.89–1.93 Å
Fe ×2 at 0.5000 0.0000 0.5000; neighbours 6 F at 2.03–2.14 Å
F ×4 at 0.0687 0.5000 0.2537; neighbours 1 Li at 1.89 Å, 2 Fe at 2.03 Å
F ×2 at 0.7500 0.0000 0.2624; neighbours 2 Li at 1.93 Å, 2 Fe at 2.14 Å
Volume 54.9 Å³ per formula unit, formation energy -314 kcal/mol